Crystal structure (calculated, from a machine-learned potential, ±0.7 kcal/mol per atom)

Ca2ScOsO6
Space group P2_1/c (No. 14), 20 atoms in the conventional cell
Cell: a = 5.439 Å, b = 5.593 Å, c = 9.473 Å, β = 124.87 °
Ca ×4 at 0.7376 0.9483 0.7502; neighbours 8 O at 2.33–2.74 Å
Sc ×2 at 0.0000 0.0000 0.5000; neighbours 6 O at 2.07 Å
Os ×2 at 0.5000 0.0000 0.0000; neighbours 6 O at 1.96 Å
O ×4 at 0.8349 0.5301 0.7420; neighbours 1 Os at 1.96 Å, 1 Sc at 2.07 Å, 2 Ca at 2.33–2.41 Å
O ×4 at 0.2574 0.6969 0.5475; neighbours 1 Os at 1.96 Å, 1 Sc at 2.08 Å, 3 Ca at 2.36–2.74 Å
O ×4 at 0.6430 0.7883 0.4501; neighbours 1 Os at 1.96 Å, 1 Sc at 2.08 Å, 3 Ca at 2.36–2.73 Å
Volume 118.2 Å³ per formula unit, formation energy -645 kcal/mol